Crystal structures (computed, from a machine-learned potential, ±1.2 kcal/mol per atom)

### Mg6WAl
Space group Amm2 (No. 38), 16 atoms in the conventional cell
Cell: a = 4.952 Å, b = 5.809 Å, c = 10.735 Å
Mg ×4 at 0.5000 0.2508 0.4223
Mg ×4 at 0.0000 0.7389 0.0830
Mg ×2 at 0.0000 0.0000 0.3245
Mg ×2 at 0.0000 0.5000 0.3209
Al ×2 at 0.5000 0.0000 0.1696
W ×2 at 0.5000 0.5000 0.1741
Volume 154.4 Å³ per formula unit, formation energy 49 kcal/mol

### MgYAl
Space group P-62m (No. 189), 9 atoms in the conventional cell
Cell: a = 7.336 Å, c = 4.522 Å
Y ×3 at 0.0000 0.5669 0.5000
Mg ×3 at 0.7583 0.7583 0.0000
Al ×2 at 0.6667 0.3333 0.0000
Al ×1 at 0.0000 0.0000 0.5000
Volume 70.2 Å³ per formula unit, formation energy -26 kcal/mol
Same arrangement of atoms: VFeAs, MoNiP, TmAgSi, LuAgSi

### Mg16YAl12
Space group I-43m (No. 217), 58 atoms in the conventional cell
Cell: a = 10.501 Å
Y ×2 at 0.5000 0.5000 0.5000
Mg ×24 at 0.0384 0.6422 0.3578
Mg ×8 at 0.8212 0.8212 0.1788
Al ×24 at 0.2775 0.0907 0.9093
Volume 578.9 Å³ per formula unit, formation energy -56 kcal/mol
Same arrangement of atoms: Mg16TaAl12, Mg16NpAl12, Mg16ScAl12, Mg16TbAl12

### Mg6YAl
Space group Amm2 (No. 38), 16 atoms in the conventional cell
Cell: a = 4.998 Å, b = 6.469 Å, c = 11.431 Å
Y ×2 at 0.0000 0.5000 0.1785
Mg ×4 at 0.5000 0.2462 0.0780
Mg ×2 at 0.5000 0.0000 0.3255
Mg ×4 at 0.0000 0.7473 0.4217
Mg ×2 at 0.0000 0.0000 0.1644
Al ×2 at 0.5000 0.5000 0.3321
Volume 184.8 Å³ per formula unit, formation energy -6 kcal/mol

### Mg14YAl
Space group Amm2 (No. 38), 32 atoms in the conventional cell
Cell: a = 10.258 Å, b = 6.310 Å, c = 11.290 Å
Y ×2 at 0.5000 0.0000 0.6735
Mg ×2 at 0.0000 0.5000 0.6690
Mg ×2 at 0.0000 0.0000 0.6671
Mg ×4 at 0.5000 0.7439 0.4241
Mg ×4 at 0.0000 0.7542 0.4169
Mg ×8 at 0.2487 0.7498 0.5816
Mg ×4 at 0.2637 0.0000 0.3275
Mg ×4 at 0.2441 0.5000 0.3332
Al ×2 at 0.5000 0.5000 0.6605
Volume 365.4 Å³ per formula unit, formation energy -9 kcal/mol

### MgYAl4
Space group P-3m1 (No. 164), 12 atoms in the conventional cell
Cell: a = 5.510 Å, c = 8.802 Å
Y ×2 at 0.6667 0.3333 0.9303
Mg ×2 at 0.3333 0.6667 0.4418
Al ×1 at 0.0000 0.0000 0.5000
Al ×1 at 0.0000 0.0000 0.0000
Al ×6 at 0.8290 0.1710 0.2517
Volume 115.7 Å³ per formula unit, formation energy -40 kcal/mol
Same arrangement of atoms: TbThRe4, TaWFe4, TiNbFe4, YThRe4

---

Crystal structures (±0.05 eV per atom)

### Mg16YAl12
Space group R3m (No. 160), 87 atoms in the conventional cell
Cell: a = 15.062 Å, c = 8.862 Å
Y ×3 at 0.6667 0.3333 0.7051; neighbours 7 Mg at 3.09–3.55 Å, 9 Al at 3.20–3.23 Å
Mg ×9 at 0.1054 0.5527 0.5498; neighbours 5 Mg at 3.04–3.40 Å, 6 Al at 3.05–3.10 Å
Mg ×9 at 0.9338 0.4669 0.7828; neighbours 5 Al at 2.84–3.19 Å, 7 Mg at 3.04–3.25 Å, 1 Y at 3.55 Å
Mg ×3 at 0.0000 0.0000 0.9971; neighbours 3 Mg at 3.14 Å, 12 Al at 3.16–3.22 Å, 1 Y at 3.32 Å
Mg ×9 at 0.1128 0.5564 0.1661; neighbours 5 Al at 2.80–3.14 Å, 1 Y at 3.09 Å, 7 Mg at 3.10–3.40 Å
Mg ×18 at 0.9737 0.6346 0.0276; neighbours 4 Al at 2.92–3.18 Å, 7 Mg at 3.04–3.15 Å
Al ×9 at 0.7887 0.3944 0.0221; neighbours 3 Al at 2.67–2.76 Å, 6 Mg at 2.84–3.16 Å, 1 Y at 3.23 Å
Al ×9 at 0.9092 0.4546 0.2651; neighbours 3 Al at 2.67–2.76 Å, 8 Mg at 2.80–3.22 Å
Al ×18 at 0.1504 0.6646 0.8513; neighbours 3 Al at 2.69–2.79 Å, 7 Mg at 2.92–3.20 Å, 1 Y at 3.20 Å
Volume 580.4 Å³ per formula unit, formation energy -2.22 eV per formula unit
Same arrangement of atoms: Mg16GdAl12, Mg16NdAl12, Mg16SmAl12, Mg16PrAl12

---

### Mg6ZnAl
Space group Amm2 (No. 38), 16 atoms in the conventional cell
Cell: a = 4.956 Å, b = 6.282 Å, c = 10.565 Å
Mg ×4 at 0.5000 0.7499 0.0849; neighbours 2 Zn at 3.05–3.09 Å, 8 Mg at 3.06–3.14 Å, 2 Al at 3.07 Å
Mg ×4 at 0.0000 0.7476 0.9131; neighbours 8 Mg at 3.01–3.17 Å, 2 Zn at 3.05 Å, 2 Al at 3.06 Å
Mg ×2 at 0.0000 0.5000 0.1684; neighbours 10 Mg at 3.03–3.14 Å, 2 Al at 3.03 Å
Mg ×2 at 0.0000 0.5000 0.6691; neighbours 10 Mg at 3.01–3.14 Å, 2 Zn at 3.02 Å
Al ×2 at 0.5000 0.5000 0.3342; neighbours 10 Mg at 3.03–3.08 Å
Zn ×2 at 0.5000 0.5000 0.8326; neighbours 10 Mg at 3.02–3.09 Å
Volume 164.5 Å³ per formula unit, formation energy 0.15 eV per formula unit

---

### Mg16ZnAl12
Space group R3m (No. 160), 87 atoms in the conventional cell
Cell: a = 14.700 Å, c = 9.142 Å
Mg ×9 at 0.9013 0.0987 0.5081; neighbours 5 Al at 2.93–3.13 Å, 1 Zn at 2.97 Å, 6 Mg at 3.07–3.23 Å
Mg ×3 at 0.0000 0.0000 0.9966; neighbours 1 Zn at 2.89 Å, 3 Mg at 3.13 Å, 12 Al at 3.16–3.24 Å
Mg ×9 at 0.1328 0.8672 0.5515; neighbours 5 Al at 2.94–3.13 Å, 7 Mg at 3.02–3.13 Å
Mg ×9 at 0.2179 0.7821 0.7809; neighbours 4 Mg at 3.02–3.13 Å, 6 Al at 3.04–3.11 Å
Mg ×18 at 0.6800 0.0403 0.6384; neighbours 5 Al at 2.86–3.12 Å, 7 Mg at 3.03–3.23 Å
Al ×9 at 0.0626 0.9374 0.2962; neighbours 3 Al at 2.68–2.76 Å, 8 Mg at 2.93–3.17 Å
Al ×9 at 0.7920 0.2080 0.3941; neighbours 3 Al at 2.68–2.75 Å, 8 Mg at 2.94–3.24 Å
Al ×18 at 0.1499 0.6676 0.4836; neighbours 3 Al at 2.68–2.75 Å, 7 Mg at 2.86–3.16 Å, 1 Zn at 2.98 Å
Zn ×3 at 0.0000 0.0000 0.6805; neighbours 4 Mg at 2.89–2.97 Å, 6 Al at 2.98 Å
Volume 570.2 Å³ per formula unit, formation energy -0.59 eV per formula unit
Same arrangement of atoms: Mg16AgAl12, Mg16Al12Si, LiMg16Al12, Mg16Al12Sn

---

### Mg16ZnAl12
Space group I-43m (No. 217), 58 atoms in the conventional cell
Cell: a = 10.468 Å
Mg ×8 at 0.1650 0.8350 0.8350; neighbours 1 Zn at 2.99 Å, 6 Al at 3.03 Å, 3 Mg at 3.07 Å
Mg ×24 at 0.1429 0.8571 0.5437; neighbours 5 Al at 2.89–3.13 Å, 7 Mg at 3.07–3.15 Å
Al ×24 at 0.4087 0.5913 0.7771; neighbours 3 Al at 2.70–2.75 Å, 7 Mg at 2.89–3.13 Å
Zn ×2 at 0.5000 0.5000 0.5000; neighbours 4 Mg at 2.99 Å
Volume 573.6 Å³ per formula unit, formation energy -0.34 eV per formula unit
Same arrangement of atoms: Mg16Al12Ga, Mg16Al12Te, LiMg16Al12, Mg16Al12Br

---

### Mg19Zn15Al4
Space group Cmcm (No. 63), 152 atoms in the conventional cell
Cell: a = 14.103 Å, b = 10.214 Å, c = 19.061 Å
Mg ×16 at 0.8188 0.6372 0.9769; neighbours 6 Zn at 2.85–3.27 Å, 6 Mg at 2.94–3.22 Å, 1 Al at 3.01 Å
Mg ×16 at 0.2995 0.3764 0.8806; neighbours 5 Zn at 2.78–3.07 Å, 2 Al at 3.00–3.04 Å, 6 Mg at 3.01–3.50 Å
Mg ×8 at 0.1846 0.3286 0.7500; neighbours 5 Mg at 3.01–3.48 Å, 7 Zn at 3.02–3.18 Å, 4 Al at 3.09–3.22 Å
Mg ×8 at 0.6243 0.5441 0.7500; neighbours 5 Zn at 2.69–2.96 Å, 2 Al at 3.00 Å, 7 Mg at 3.03–3.51 Å
Mg ×8 at 0.5000 0.1752 0.8757; neighbours 5 Zn at 2.94–2.97 Å, 2 Al at 2.98 Å, 7 Mg at 3.01–3.50 Å
Mg ×8 at 0.5000 0.2851 0.4767; neighbours 8 Zn at 2.81–3.04 Å, 5 Mg at 3.02–3.31 Å
Mg ×8 at 0.5000 0.4763 0.8832; neighbours 5 Zn at 2.89–2.94 Å, 7 Mg at 3.01–3.31 Å
Mg ×4 at 0.5000 0.9964 0.7500; neighbours 8 Zn at 3.00–3.21 Å, 4 Mg at 3.01–3.12 Å, 4 Al at 3.18 Å
Al ×16 at 0.8102 0.6009 0.8204; neighbours 3 Zn at 2.62–2.68 Å, 1 Al at 2.68 Å, 8 Mg at 2.98–3.22 Å
Zn ×16 at 0.6567 0.6656 0.8892; neighbours 1 Al at 2.62 Å, 3 Zn at 2.68–2.73 Å, 8 Mg at 2.81–3.27 Å
Zn ×16 at 0.0956 0.4167 0.8864; neighbours 1 Al at 2.62 Å, 4 Zn at 2.67–2.71 Å, 7 Mg at 2.91–3.08 Å
Zn ×8 at 0.4077 0.2840 0.7500; neighbours 1 Zn at 2.60 Å, 2 Al at 2.68 Å, 7 Mg at 2.69–3.21 Å
Zn ×8 at 0.5000 0.2687 0.3176; neighbours 5 Zn at 2.58–2.68 Å, 7 Mg at 2.89–3.07 Å
Zn ×8 at 0.6319 0.5000 0.0000; neighbours 2 Zn at 2.73 Å, 8 Mg at 2.78–3.02 Å
Zn ×4 at 0.5000 0.0000 0.0000; neighbours 4 Zn at 2.69 Å, 8 Mg at 2.95–2.97 Å
Volume 686.4 Å³ per formula unit, formation energy -2.83 eV per formula unit

---

### Mg6ZrAl
Space group Amm2 (No. 38), 16 atoms in the conventional cell
Cell: a = 4.986 Å, b = 6.074 Å, c = 11.239 Å
Mg ×4 at 0.0000 0.2497 0.4227; neighbours 8 Mg at 3.03–3.13 Å, 2 Al at 3.14–3.25 Å, 2 Zr at 3.17–3.22 Å
Mg ×4 at 0.5000 0.7445 0.0802; neighbours 8 Mg at 2.97–3.26 Å, 2 Zr at 3.09 Å, 2 Al at 3.09 Å
Mg ×2 at 0.5000 0.0000 0.3217; neighbours 2 Al at 3.04 Å, 10 Mg at 3.04–3.26 Å
Mg ×2 at 0.5000 0.5000 0.3304; neighbours 10 Mg at 3.04–3.21 Å, 2 Zr at 3.04 Å
Zr ×2 at 0.0000 0.5000 0.1751; neighbours 2 Al at 3.04 Å, 10 Mg at 3.04–3.22 Å
Al ×2 at 0.0000 0.0000 0.1672; neighbours 10 Mg at 3.04–3.25 Å, 2 Zr at 3.04 Å
Volume 170.2 Å³ per formula unit, formation energy 0.06 eV per formula unit